ZnIn3 polymorphs (calculated, ±7 meV/atom)

1) P-1, 91.5 Å³ per formula unit, relative energy 0 meV/atom; a = 5.505 Å, b = 6.144 Å, c = 6.440 Å, α = 61.7 °, β = 82.3 °, γ = 72.7 °
   Zn (0.751, 0.211, 0.088): 8 In at 2.88–3.09 Å
   In (0.253, 0.308, 0.871): 4 Zn at 3.01–3.09 Å, 7 In at 3.23–3.52 Å
   In (0.314, 0.299, 0.368): 2 Zn at 2.89–3.01 Å, 8 In at 3.12–3.35 Å
   In (0.185, 0.828, 0.371): 2 Zn at 2.88–3.05 Å, 9 In at 3.12–3.52 Å

2) I4/mmm, 91.9 Å³ per formula unit, relative energy 13 meV/atom; a = 4.523 Å, c = 8.979 Å
   Zn (0.500, 0.500, 0.500): 12 In at 3.19 Å
   In (0.500, 0.000, 0.750): 8 In at 3.19 Å, 4 Zn at 3.19 Å
   In (0.000, 0.000, 0.500): 8 In at 3.19 Å, 4 Zn at 3.20 Å

3) Fm-3m, 93.9 Å³ per formula unit, relative energy 43 meV/atom; a = 7.216 Å
   Zn (0.500, 0.000, 0.500): 8 In at 3.12 Å
   In (0.250, 0.750, 0.750): 4 In at 3.12 Å, 4 Zn at 3.12 Å
   In (0.000, 0.000, 0.500): 8 In at 3.12 Å

Relaxed crystal structures (±0.05 eV/atom)

### MnIrSn
Space group F-43m (No. 216), 12 atoms in the conventional cell
Cell: a = 6.108 Å
Mn ×4 at 0.0000 0.5000 0.5000; neighbours 4 Sn at 2.64 Å, 6 Ir at 3.05 Å
Sn ×4 at 0.2500 0.7500 0.2500; neighbours 4 Ir at 2.64 Å, 4 Mn at 2.64 Å
Ir ×4 at 0.5000 0.0000 0.0000; neighbours 4 Sn at 2.64 Å, 6 Mn at 3.05 Å
Volume 57.0 Å³ per formula unit, formation energy 0.185 eV/atom
Same arrangement of atoms: TaOsPb, HfPtPb, NiAlGe, VNiSb

### TiMnIr2
Space group Cmmm (No. 65), 8 atoms in the conventional cell
Cell: a = 5.797 Å, b = 6.704 Å, c = 2.946 Å
Ti ×2 at 0.5000 0.0000 0.0000; neighbours 8 Ir at 2.66 Å, 4 Mn at 2.90–3.35 Å, 2 Ti at 2.95 Å
Mn ×2 at 0.0000 0.0000 0.0000; neighbours 8 Ir at 2.66 Å, 4 Ti at 2.90–3.35 Å, 2 Mn at 2.95 Å
Ir ×4 at 0.2500 0.2500 0.5000; neighbours 4 Mn at 2.66 Å, 4 Ti at 2.66 Å, 6 Ir at 2.90–3.35 Å
Volume 57.2 Å³ per formula unit, formation energy -0.586 eV/atom

### Ti2MnIr
Space group Fm-3m (No. 225), 16 atoms in the conventional cell
Cell: a = 6.075 Å
Ti ×8 at 0.7500 0.2500 0.7500; neighbours 4 Mn at 2.63 Å, 4 Ir at 2.63 Å, 6 Ti at 3.04 Å
Mn ×4 at 0.0000 0.5000 0.5000; neighbours 8 Ti at 2.63 Å, 6 Ir at 3.04 Å
Ir ×4 at 0.5000 0.5000 0.5000; neighbours 8 Ti at 2.63 Å, 6 Mn at 3.04 Å
Volume 56.1 Å³ per formula unit, formation energy -0.666 eV/atom
Same arrangement of atoms: Er2IrPd, Ta2CrRu, MgNbCo2, VWTc2

### MnIr2Zn
Space group Fm-3m (No. 225), 16 atoms in the conventional cell
Cell: a = 5.999 Å
Mn ×4 at 0.0000 0.0000 0.0000; neighbours 8 Ir at 2.60 Å, 6 Zn at 3.00 Å
Zn ×4 at 0.0000 0.0000 0.5000; neighbours 8 Ir at 2.60 Å, 6 Mn at 3.00 Å
Ir ×8 at 0.7500 0.7500 0.7500; neighbours 4 Zn at 2.60 Å, 4 Mn at 2.60 Å, 6 Ir at 3.00 Å
Volume 54.0 Å³ per formula unit, formation energy -0.256 eV/atom
Same arrangement of atoms: ScRh2Sn, TiCo2Ga, RhAgCd2, Pd2CuGa

### Mo4Ir
Space group C2/m (No. 12), 10 atoms in the conventional cell
Cell: a = 4.491 Å, b = 3.075 Å, c = 11.099 Å, β = 96.16 °
Mo ×4 at 0.6807 0.0000 0.1982; neighbours 10 Mo at 2.70–3.18 Å, 4 Ir at 2.73–3.57 Å
Mo ×4 at 0.2256 0.0000 0.3993; neighbours 14 Mo at 2.70–3.18 Å
Ir ×2 at 0.0000 0.0000 0.0000; neighbours 6 Ir at 2.72–3.07 Å, 8 Mo at 2.73–3.57 Å
Volume 76.2 Å³ per formula unit, formation energy 0.012 eV/atom

### Mo3Ir
Space group Pm-3n (No. 223), 8 atoms in the conventional cell
Cell: a = 4.954 Å
Mo ×6 at 0.0000 0.7500 0.5000; neighbours 10 Mo at 2.48–3.03 Å, 4 Ir at 2.77 Å
Ir ×2 at 0.0000 0.0000 0.0000; neighbours 12 Mo at 2.77 Å
Volume 60.8 Å³ per formula unit, formation energy -0.090 eV/atom
Same arrangement of atoms: Nb3Si, Mo3Ge, Ta3Au, Ti3Pd

Isostructural IrQ, Q = Ni, Pd and Pt, R-3m (No. 166)

| compound | a (Å) | c (Å) | volume per formula unit (Å³) | formation energy from the elements (eV/atom) |
| --- | --- | --- | --- | --- |
| IrNi | 2.645 | 12.415 | 25.1 | -0.013 |
| IrPd | 2.716 | 13.328 | 28.4 | 0.090 |
| IrPt | 2.742 | 13.334 | 29.0 | 0.079 |

Isostructural A5Ir2, A = La, Pr, Nd, Sm, Tb, Dy, Ho, Er, Tm and Lu, C2/c (No. 15) (±0.05 eV per atom)

| compound | a (Å) | b (Å) | c (Å) | β (°) | A–Ir distance (Å) | energy of formation (eV per formula unit) |
| --- | --- | --- | --- | --- | --- | --- |
| La5Ir2 | 16.890 | 6.759 | 7.422 | 96.2 | 2.85 | -3.04 |
| Pr5Ir2 | 16.393 | 6.580 | 7.316 | 96.5 | 2.81 | -3.55 |
| Nd5Ir2 | 16.257 | 6.542 | 7.295 | 96.6 | 2.80 | -3.67 |
| Sm5Ir2 | 15.989 | 6.465 | 7.295 | 96.9 | 2.80 | -3.87 |
| Tb5Ir2 | 15.777 | 6.401 | 7.213 | 97.1 | 2.76 | -4.18 |
| Dy5Ir2 | 15.625 | 6.371 | 7.188 | 97.1 | 2.75 | -4.40 |
| Ho5Ir2 | 15.528 | 6.351 | 7.170 | 97.1 | 2.74 | -4.52 |
| Er5Ir2 | 15.423 | 6.338 | 7.164 | 97.1 | 2.74 | -4.59 |
| Tm5Ir2 | 15.334 | 6.320 | 7.158 | 97.1 | 2.73 | -4.62 |
| Lu5Ir2 | 15.083 | 6.329 | 7.110 | 97.0 | 2.71 | -4.63 |